Relaxed crystal structures (calculated, ±1.2 kcal/mol per atom)

HoCr6Ge6
Space group P6/mmm (No. 191), 13 atoms in the conventional cell
Cell: a = 5.118 Å, c = 8.261 Å
Ho ×1 at 0.0000 0.0000 0.0000
Cr ×6 at 0.0000 0.5000 0.7497
Ge ×2 at 0.0000 0.0000 0.6529
Ge ×2 at 0.3333 0.6667 0.0000
Ge ×2 at 0.6667 0.3333 0.5000
Volume 187.4 Å³ per formula unit, formation energy -71 kcal/mol

Sm2CdGe2
Space group P4/mbm (No. 127), 10 atoms in the conventional cell
Cell: a = 7.337 Å, c = 4.254 Å
Sm ×4 at 0.6777 0.1777 0.5000
Cd ×2 at 0.5000 0.5000 0.0000
Ge ×4 at 0.1213 0.6213 0.0000
Volume 114.5 Å³ per formula unit, formation energy -95 kcal/mol

LiEuGe2
Space group Pnma (No. 62), 16 atoms in the conventional cell
Cell: a = 7.997 Å, b = 3.958 Å, c = 10.914 Å
Li ×4 at 0.9974 0.2500 0.8882
Eu ×4 at 0.6355 0.2500 0.1344
Ge ×4 at 0.7253 0.2500 0.4346
Ge ×4 at 0.6663 0.2500 0.8209
Volume 86.3 Å³ per formula unit, formation energy -55 kcal/mol

Ca3AsN
Space group Pnma (No. 62), 20 atoms in the conventional cell
Cell: a = 6.696 Å, b = 9.493 Å, c = 6.699 Å
Ca ×4 at 0.5067 0.2500 0.4578
Ca ×8 at 0.7178 0.0217 0.7822
As ×4 at 0.0177 0.7500 0.4981
N ×4 at 0.0000 0.5000 0.0000
Volume 106.4 Å³ per formula unit, formation energy -139 kcal/mol